Relaxed crystal structures (calculated, machine-learned potential, ±5 kJ/mol per atom)

ErWC2
Space group Pnma (No. 62), 16 atoms in the conventional cell
Cell: a = 5.648 Å, b = 3.311 Å, c = 10.739 Å
Er ×4 at 0.5866 0.2500 0.3628; neighbours 7 C at 2.42–2.53 Å, 7 W at 3.18–3.34 Å, 6 Er at 3.31–3.72 Å
W ×4 at 0.9021 0.2500 0.6099; neighbours 5 C at 2.01–2.27 Å, 4 W at 3.09–3.31 Å, 7 Er at 3.18–3.34 Å
C ×4 at 0.6602 0.2500 0.7466; neighbours 2 W at 2.01–2.12 Å, 4 Er at 2.46–2.52 Å
C ×4 at 0.2301 0.2500 0.4879; neighbours 3 W at 2.10–2.27 Å, 3 Er at 2.42–2.53 Å
Volume 50.2 Å³ per formula unit, formation energy -159 kJ/mol

CoFeBi2As2O12
Space group P-1 (No. 2), 36 atoms in the conventional cell
Cell: a = 5.881 Å, b = 8.844 Å, c = 9.428 Å, α = 73.33 °, β = 83.32 °, γ = 89.30 °
Fe ×2 at 0.9956 0.7481 0.5020; neighbours 6 O at 1.80–2.08 Å
Co ×2 at 0.5031 0.2494 0.5000; neighbours 6 O at 1.79–1.92 Å
Bi ×2 at 0.3006 0.8483 0.0883; neighbours 6 O at 2.08–2.80 Å
Bi ×2 at 0.6997 0.6516 0.9116; neighbours 6 O at 2.08–2.81 Å
As ×2 at 0.2231 0.9140 0.7044; neighbours 4 O at 1.66–1.70 Å
As ×2 at 0.7765 0.5866 0.2961; neighbours 4 O at 1.66–1.70 Å
O ×2 at 0.2593 0.0968 0.5806; neighbours 1 As at 1.70 Å, 1 Co at 1.91 Å, 1 Fe at 2.08 Å
O ×2 at 0.7452 0.4026 0.4183; neighbours 1 As at 1.70 Å, 1 Co at 1.91 Å, 1 Fe at 2.07 Å
O ×2 at 0.6230 0.8825 0.9658; neighbours 3 Bi at 2.08–2.33 Å
O ×2 at 0.3766 0.6178 0.0333; neighbours 3 Bi at 2.08–2.33 Å
O ×2 at 0.1481 0.4276 0.8748; neighbours 1 As at 1.66 Å, 1 Bi at 2.22 Å
O ×2 at 0.8518 0.0704 0.1251; neighbours 1 As at 1.66 Å, 1 Bi at 2.22 Å
O ×2 at 0.4606 0.3094 0.6815; neighbours 1 As at 1.69 Å, 1 Co at 1.92 Å, 1 Bi at 2.75 Å
O ×2 at 0.5421 0.1925 0.3174; neighbours 1 As at 1.69 Å, 1 Co at 1.92 Å, 1 Bi at 2.75 Å
O ×2 at 0.2640 0.3644 0.4191; neighbours 1 Fe at 1.80 Å, 1 Co at 1.83 Å
O ×2 at 0.7349 0.1362 0.5805; neighbours 1 Co at 1.79 Å, 1 Fe at 1.86 Å
O ×2 at 0.9880 0.8332 0.6647; neighbours 1 As at 1.69 Å, 1 Fe at 1.89 Å, 1 Bi at 2.81 Å
O ×2 at 0.0102 0.6698 0.3352; neighbours 1 As at 1.69 Å, 1 Fe at 1.89 Å, 1 Bi at 2.80 Å
Volume 233.2 Å³ per formula unit, formation energy -2163 kJ/mol

LiCoZn2
Space group P4/mmm (No. 123), 4 atoms in the conventional cell
Cell: a = 4.173 Å, c = 2.854 Å
Li ×1 at 0.0000 0.0000 0.0000; neighbours 8 Zn at 2.53 Å, 2 Li at 2.85 Å, 4 Co at 2.95 Å
Zn ×2 at 0.0000 0.5000 0.5000; neighbours 4 Co at 2.53 Å, 4 Li at 2.53 Å, 6 Zn at 2.85–2.95 Å
Co ×1 at 0.5000 0.5000 0.0000; neighbours 8 Zn at 2.53 Å, 2 Co at 2.85 Å, 4 Li at 2.95 Å
Volume 49.7 Å³ per formula unit, formation energy -42 kJ/mol

Nd3CrS6
Space group Pnnm (No. 58), 40 atoms in the conventional cell
Cell: a = 13.493 Å, b = 15.987 Å, c = 3.853 Å
Nd ×4 at 0.5544 0.2831 0.0000; neighbours 8 S at 2.85–3.01 Å
Nd ×4 at 0.7610 0.0959 0.0000; neighbours 9 S at 2.82–3.49 Å
Nd ×4 at 0.3226 0.1486 0.0000; neighbours 7 S at 2.76–2.88 Å
Cr ×2 at 0.0000 0.5000 0.0000; neighbours 6 S at 2.41–2.49 Å
Cr ×2 at 0.0000 0.0000 0.0000; neighbours 6 S at 2.34–2.49 Å
S ×4 at 0.1259 0.1005 0.0000; neighbours 1 Cr at 2.34 Å, 4 Nd at 2.76–3.49 Å
S ×4 at 0.1899 0.2898 0.0000; neighbours 5 Nd at 2.82–2.90 Å
S ×4 at 0.1771 0.5200 0.0000; neighbours 1 Cr at 2.41 Å, 4 Nd at 2.82–2.90 Å
S ×4 at 0.5250 0.0967 0.0000; neighbours 2 Cr at 2.49 Å, 3 Nd at 2.86–3.18 Å
S ×4 at 0.0986 0.7559 0.0000; neighbours 5 Nd at 2.79–3.03 Å
S ×4 at 0.4213 0.4267 0.0000; neighbours 2 Cr at 2.49 Å, 3 Nd at 2.92 Å
Volume 207.8 Å³ per formula unit, formation energy -1982 kJ/mol

K3Se2O8
Space group C2/m (No. 12), 26 atoms in the conventional cell
Cell: a = 12.545 Å, b = 6.093 Å, c = 6.593 Å, β = 104.87 °
K ×4 at 0.7233 0.0000 0.7409; neighbours 8 O at 2.65–3.07 Å
K ×2 at 0.0000 0.0000 0.5000; neighbours 6 O at 2.70–3.02 Å
Se ×4 at 0.6485 0.0000 0.2200; neighbours 4 O at 1.62–1.69 Å
O ×4 at 0.7250 0.5000 0.8050; neighbours 1 Se at 1.64 Å, 4 K at 2.90–3.07 Å
O ×8 at 0.8763 0.2813 0.6588; neighbours 1 Se at 1.62 Å, 3 K at 2.70–2.93 Å
O ×4 at 0.5760 0.0000 0.9656; neighbours 1 Se at 1.69 Å, 1 K at 2.65 Å
Volume 243.5 Å³ per formula unit, formation energy -1641 kJ/mol

LiFeP
Space group P4/nmm (No. 129), 6 atoms in the conventional cell, origin choice 2
Cell: a = 3.682 Å, c = 5.896 Å
Li ×2 at 0.2500 0.2500 0.6499; neighbours 5 P at 2.57–2.72 Å, 4 Fe at 2.77 Å, 4 Li at 3.15 Å
Fe ×2 at 0.2500 0.7500 0.0000; neighbours 4 P at 2.23 Å, 4 Fe at 2.60 Å, 4 Li at 2.77 Å
P ×2 at 0.7500 0.7500 0.7853; neighbours 4 Fe at 2.23 Å, 5 Li at 2.57–2.72 Å
Volume 40.0 Å³ per formula unit, formation energy -176 kJ/mol


Relaxed crystal structure

### Mg6WCd
Space group Amm2 (No. 38), 16 atoms in the conventional cell
Cell: a = 4.882 Å, b = 6.117 Å, c = 10.666 Å
Mg ×4 at 0.5000 0.2526 0.0813; neighbours 8 Mg at 3.03–3.09 Å, 2 Cd at 3.04–3.10 Å, 2 W at 3.06–3.09 Å
Mg ×4 at 0.0000 0.7349 0.4128; neighbours 8 Mg at 2.87–3.25 Å, 2 W at 2.97 Å, 2 Cd at 3.05 Å
Mg ×2 at 0.0000 0.5000 0.1774; neighbours 10 Mg at 2.89–3.25 Å, 2 W at 2.94 Å
Mg ×2 at 0.0000 0.0000 0.1702; neighbours 2 Cd at 3.00 Å, 10 Mg at 3.04–3.10 Å
Cd ×2 at 0.5000 0.0000 0.3337; neighbours 10 Mg at 3.00–3.10 Å, 2 W at 3.06 Å
W ×2 at 0.5000 0.5000 0.3306; neighbours 10 Mg at 2.94–3.09 Å, 2 Cd at 3.06 Å
Volume 159.3 Å³ per formula unit, formation energy 218 kJ/mol